Crystal structures (computed, ±1.2 kcal/mol per atom)

Mg14HfGa
Space group P-6m2 (No. 187), 16 atoms in the conventional cell
Cell: a = 6.327 Å, c = 10.086 Å
Hf ×1 at 0.0000 0.0000 0.5000; neighbours 12 Mg at 3.10–3.16 Å
Mg ×3 at 0.9960 0.4980 0.0000; neighbours 10 Mg at 3.12–3.20 Å, 2 Ga at 3.16 Å
Mg ×3 at 0.0078 0.5039 0.5000; neighbours 10 Mg at 3.08–3.24 Å, 2 Hf at 3.16 Å
Mg ×6 at 0.1613 0.8387 0.2475; neighbours 1 Ga at 3.06 Å, 10 Mg at 3.06–3.27 Å, 1 Hf at 3.10 Å
Mg ×2 at 0.6667 0.3333 0.2569; neighbours 12 Mg at 3.08–3.17 Å
Ga ×1 at 0.0000 0.0000 0.0000; neighbours 12 Mg at 3.06–3.16 Å
Volume 349.7 Å³ per formula unit, formation energy 7 kcal/mol

Mg6GaHfO8
Space group P1 (No. 1), 16 atoms in the conventional cell
Cell: a = 4.053 Å, b = 4.083 Å, c = 11.228 Å, α = 82.15 °, β = 89.29 °, γ = 89.93 °
Hf ×1 at 0.5185 0.6050 0.0741; neighbours 4 O at 1.95–2.13 Å
Mg ×1 at 0.9942 0.9837 0.5004; neighbours 6 O at 2.03–2.14 Å
Mg ×1 at 0.4933 0.4755 0.5145; neighbours 5 O at 1.99–2.06 Å
Mg ×1 at 0.9866 0.4138 0.6911; neighbours 5 O at 2.02–2.20 Å
Mg ×1 at 0.0022 0.5634 0.2957; neighbours 6 O at 2.04–2.24 Å
Mg ×1 at 0.4895 0.8945 0.7244; neighbours 5 O at 2.05–2.08 Å
Mg ×1 at 0.5006 0.0485 0.3114; neighbours 5 O at 1.99–2.11 Å
Ga ×1 at 0.0736 0.0969 0.9416; neighbours 2 O at 2.00–2.24 Å
O ×1 at 0.9886 0.9121 0.6923; neighbours 5 Mg at 2.04–2.13 Å
O ×1 at 0.0006 0.0575 0.3082; neighbours 5 Mg at 2.03–2.14 Å
O ×1 at 0.4871 0.4082 0.6932; neighbours 5 Mg at 1.99–2.08 Å
O ×1 at 0.5024 0.5641 0.2655; neighbours 4 Mg at 2.05–2.11 Å, 1 Hf at 2.13 Å
O ×1 at 0.0125 0.6875 0.0947; neighbours 2 Hf at 2.05–2.09 Å, 1 Ga at 2.24 Å, 1 Mg at 2.24 Å
O ×1 at 0.9941 0.4862 0.4933; neighbours 6 Mg at 2.04–2.20 Å
O ×1 at 0.4615 0.8182 0.9095; neighbours 1 Hf at 1.95 Å, 1 Ga at 2.00 Å, 1 Mg at 2.06 Å
O ×1 at 0.4946 0.9849 0.4900; neighbours 5 Mg at 1.99–2.06 Å
Volume 184.0 Å³ per formula unit, formation energy -1011 kcal/mol

Na5Ga3HfP6O24
Space group P1 (No. 1), 117 atoms in the conventional cell
Cell: a = 8.641 Å, b = 8.641 Å, c = 21.614 Å, α = 90.00 °, β = 90.18 °, γ = 119.93 °
Na: neighbours 5 to 9 O at 2.28–3.03 Å
Hf: neighbours 6 O at 1.99–2.11 Å
Ga: neighbours 6 O at 1.86–2.09 Å
P: neighbours 4 O at 1.50–1.57 Å
O: neighbours 1 P at 1.50–1.57 Å, 0 to 1 Ga at 1.86–2.09 Å, 0 to 3 Na at 2.28–3.03 Å, 0 to 1 Hf at 1.99–2.11 Å
Volume 466.1 Å³ per formula unit, formation energy -2364 kcal/mol

Na3Ga2Hf2P5SO24
Space group P1 (No. 1), 111 atoms in the conventional cell
Cell: a = 8.625 Å, b = 8.630 Å, c = 21.896 Å, α = 89.87 °, β = 89.97 °, γ = 60.15 °
Na: neighbours 6 to 8 O at 2.32–2.76 Å
Hf: neighbours 6 O at 1.96–2.17 Å
Ga: neighbours 6 O at 1.86–2.08 Å
P: neighbours 4 O at 1.50–1.56 Å
S: neighbours 4 O at 1.45–1.48 Å
O: neighbours 0 to 1 S at 1.45–1.48 Å, 0 to 1 Hf at 1.96–2.17 Å, 0 to 1 P at 1.50–1.56 Å, 0 to 2 Na at 2.32–2.76 Å, 0 to 1 Ga at 1.86–2.08 Å
Volume 471.2 Å³ per formula unit, formation energy -2273 kcal/mol

Na4GaHfSi2PO12
Space group Cc (No. 9), 84 atoms in the conventional cell
Cell: a = 15.312 Å, b = 9.109 Å, c = 8.947 Å, β = 125.70 °
Na ×4 at 0.6859 0.4272 0.6291; neighbours 8 O at 2.39–3.05 Å
Na ×4 at 0.0193 0.3800 0.2223; neighbours 7 O at 2.34–2.94 Å
Na ×4 at 0.3143 0.4459 0.8887; neighbours 7 O at 2.38–2.77 Å
Na ×4 at 0.7612 0.7496 0.5092; neighbours 6 O at 2.32–2.58 Å
Hf ×4 at 0.1041 0.2524 0.6473; neighbours 6 O at 2.00–2.13 Å
Ga ×4 at 0.8965 0.7750 0.3422; neighbours 5 O at 1.87–2.01 Å
Si ×4 at 0.4983 0.5494 0.2425; neighbours 4 O at 1.62 Å
Si ×4 at 0.1460 0.6073 0.5396; neighbours 4 O at 1.62–1.64 Å
P ×4 at 0.3480 0.1035 0.9734; neighbours 4 O at 1.51–1.55 Å
O ×4 at 0.8334 0.6493 0.1217; neighbours 1 P at 1.53 Å, 1 Ga at 1.98 Å, 1 Na at 2.40 Å
O ×4 at 0.9180 0.9539 0.2662; neighbours 1 Si at 1.62 Å, 1 Ga at 1.87 Å, 2 Na at 2.57–2.77 Å
O ×4 at 0.0331 0.6778 0.4814; neighbours 1 Si at 1.62 Å, 1 Ga at 1.92 Å, 2 Na at 2.34–2.96 Å
O ×4 at 0.1626 0.3672 0.8787; neighbours 1 Si at 1.62 Å, 1 Hf at 2.00 Å, 2 Na at 2.38–2.91 Å
O ×4 at 0.0720 0.0582 0.7139; neighbours 1 Si at 1.62 Å, 1 Hf at 2.02 Å, 2 Na at 2.57–3.05 Å
O ×4 at 0.9566 0.3389 0.5249; neighbours 1 P at 1.54 Å, 1 Hf at 2.01 Å, 1 Na at 2.94 Å
O ×4 at 0.7418 0.8191 0.2345; neighbours 1 Si at 1.63 Å, 1 Ga at 2.01 Å, 3 Na at 2.38–2.44 Å
O ×4 at 0.9213 0.8444 0.5681; neighbours 1 Si at 1.62 Å, 1 Ga at 1.93 Å, 3 Na at 2.35–2.43 Å
O ×4 at 0.8403 0.5614 0.4520; neighbours 1 P at 1.51 Å, 3 Na at 2.32–2.44 Å
O ×4 at 0.2655 0.1779 0.7855; neighbours 1 P at 1.55 Å, 1 Hf at 2.13 Å, 3 Na at 2.52–2.58 Å
O ×4 at 0.5822 0.6514 0.4194; neighbours 1 Si at 1.63 Å, 1 Hf at 2.08 Å, 3 Na at 2.53–2.59 Å
O ×4 at 0.1495 0.4285 0.5594; neighbours 1 Si at 1.64 Å, 1 Hf at 2.08 Å, 3 Na at 2.50–2.58 Å
Volume 253.3 Å³ per formula unit, formation energy -1365 kcal/mol

Na3GaHf3Si3S3O24
Space group P1 (No. 1), 111 atoms in the conventional cell
Cell: a = 8.789 Å, b = 8.866 Å, c = 22.417 Å, α = 88.86 °, β = 89.44 °, γ = 60.33 °
Na: neighbours 5 to 8 O at 2.21–2.94 Å
Hf: neighbours 6 O at 1.91–2.30 Å
Ga: neighbours 5 O at 1.78–2.29 Å
Si: neighbours 4 O at 1.59–1.65 Å
S: neighbours 4 O at 1.42–1.51 Å
O: neighbours 0 to 1 S at 1.42–1.51 Å, 0 to 1 Ga at 1.78–2.29 Å, 0 to 1 Si at 1.59–1.65 Å, 0 to 2 Na at 2.21–2.94 Å, 0 to 1 Hf at 1.91–2.30 Å
Volume 505.8 Å³ per formula unit, formation energy -2252 kcal/mol